# H5NO5 polymorphs (computed, from a machine-learned potential, ±7 kJ/mol)

1) P2_1/c, 94.4 Å³ per formula unit, energy above the lowest 0.0 kJ/mol; a = 6.014 Å, b = 7.559 Å, c = 16.627 Å, β = 92.8 °
   H: 1 O at 0.97–1.05 Å
   N: 3 O at 1.23–1.29 Å
   O: 0 to 1 N at 1.23–1.29 Å, 0 to 3 H at 0.97–1.05 Å

2) P2_1/c, 95.0 Å³ per formula unit, energy above the lowest 0.3 kJ/mol; a = 6.265 Å, b = 12.825 Å, c = 10.743 Å, β = 118.3 °
   H: 1 O at 0.97–1.05 Å
   N: 3 O at 1.22–1.27 Å
   O: 0 to 3 H at 0.97–1.05 Å, 0 to 1 N at 1.22–1.27 Å

---

# H6AsNO4 polymorphs (±1.9 kcal/mol)

1) Cc, 112.8 Å³ per formula unit, energy above the lowest 0.0 kcal/mol
   As: 4 O at 1.65–1.72 Å
   H: 0 to 1 N at 1.02 Å, 0 to 1 O at 1.01 Å
   N: 4 H at 1.02 Å
   O: 1 As at 1.65–1.72 Å, 0 to 1 H at 1.01 Å

2) P2_12_12_1, 127.8 Å³ per formula unit, energy above the lowest 3.0 kcal/mol
   As: 4 O at 1.64–1.72 Å
   H: 0 to 1 N at 1.02 Å, 0 to 1 O at 0.99 Å
   N: 4 H at 1.02 Å
   O: 1 As at 1.64–1.72 Å, 0 to 1 H at 0.99 Å

---

# H6N2SO4 polymorphs (±2 kcal/mol)

a) P2_12_12_1, 101.2 Å³ per formula unit, energy above the lowest 0.0 kcal/mol
   H: 1 N at 1.03–1.05 Å
   S: 4 O at 1.46–1.50 Å
   N: 3 H at 1.03–1.05 Å, 1 N at 1.43 Å
   O: 1 S at 1.46–1.50 Å

b) P2_12_12_1, 134.5 Å³ per formula unit, energy above the lowest 63.5 kcal/mol
   H: 0 to 1 O at 1.00 Å, 0 to 1 N at 1.04 Å, 0 to 1 H at 0.74 Å
   S: 4 O at 1.45–1.56 Å
   N: 1 to 2 H at 1.04 Å, 1 N at 1.23 Å
   O: 1 S at 1.45–1.56 Å, 0 to 1 H at 1.00 Å

---

# H6PNO4 polymorphs (±8 kJ/mol)

a) P2_12_12_1, 117.7 Å³ per formula unit, energy above the lowest 12.1 kJ/mol
   P: 4 O at 1.49–1.58 Å
   H: 0 to 1 O at 0.99 Å, 0 to 1 N at 1.02 Å
   N: 4 H at 1.02 Å
   O: 0 to 1 H at 0.99 Å, 1 P at 1.49–1.58 Å
b) Cc, 104.7 Å³ per formula unit, energy above the lowest 0.1 kJ/mol
   P: 4 O at 1.50–1.58 Å
   H: 0 to 1 N at 1.02 Å, 0 to 1 O at 1.01 Å
   N: 4 H at 1.02 Å
   O: 1 P at 1.50–1.58 Å, 0 to 1 H at 1.01 Å
c) P2_12_12_1, 117.2 Å³ per formula unit, energy above the lowest 31.9 kJ/mol
   P: 4 O at 1.49–1.60 Å
   H: 0 to 1 O at 0.98–1.01 Å, 0 to 1 N at 1.02–1.04 Å
   N: 4 H at 1.02–1.04 Å
   O: 0 to 1 H at 0.98–1.01 Å, 1 P at 1.49–1.60 Å
d) Fdd2, 104.7 Å³ per formula unit, energy above the lowest 0.0 kJ/mol
   P: 4 O at 1.50–1.58 Å
   H: 0 to 1 N at 1.02 Å, 0 to 1 O at 1.01 Å
   N: 4 H at 1.02 Å
   O: 0 to 1 H at 1.01 Å, 1 P at 1.50–1.58 Å

---

# H6TeO6 polymorphs (±7 meV/atom)

a) P-1, 125.9 Å³ per formula unit, energy above the lowest 19 meV/atom; a = 4.975 Å, b = 5.071 Å, c = 5.285 Å, α = 94.5 °, β = 107.0 °, γ = 96.2 °
   Te: 6 O at 1.89–1.93 Å
   H: 1 O at 0.98 Å
   O: 1 H at 0.98 Å, 1 Te at 1.89–1.93 Å

b) P2_1/c, 122.3 Å³ per formula unit, energy above the lowest 0 meV/atom; a = 6.457 Å, b = 9.263 Å, c = 8.293 Å, β = 99.6 °
   Te: 6 O at 1.90 Å
   H: 1 O at 0.99 Å
   O: 1 H at 0.99 Å, 1 Te at 1.90 Å

c) Fmm2, 121.4 Å³ per formula unit, energy above the lowest 95 meV/atom; a = 7.576 Å, b = 8.716 Å, c = 7.353 Å
   Te: 6 O at 1.81–2.06 Å
   H: 1 O at 0.97–1.01 Å
   O: 1 Te at 1.81–2.06 Å, 0 to 2 H at 0.97–1.01 Å

---

# H7BrO3 polymorphs (±1.7 kcal/mol)

1) Cc, 112.4 Å³ per formula unit, relative energy 5.7 kcal/mol; a = 11.135 Å, b = 6.373 Å, c = 6.355 Å, β = 94.2 °
   H: 1 O at 0.97–1.03 Å
   O: 2 to 3 H at 0.97–1.03 Å
2) Cc, 106.0 Å³ per formula unit, relative energy 0.0 kcal/mol; a = 11.721 Å, b = 5.871 Å, c = 6.162 Å, β = 90.0 °
   H: 1 O at 0.97–1.04 Å
   O: 2 to 3 H at 0.97–1.04 Å
3) P1, 111.8 Å³ per formula unit, relative energy 4.4 kcal/mol; a = 6.048 Å, b = 6.361 Å, c = 6.554 Å, α = 62.5 °, β = 89.7 °, γ = 87.9 °
   H: 1 O at 0.97–1.06 Å
   O: 2 to 3 H at 0.97–1.06 Å